# Crystal structures (computed, ±0.05 eV/atom)

LaIr2Si2
Space group I4/mmm (No. 139), 10 atoms in the conventional cell
Cell: a = 4.100 Å, c = 10.294 Å
La ×2 at 0.5000 0.5000 0.5000; neighbours 10 Si at 3.18–3.84 Å, 8 Ir at 3.29 Å, 4 La at 4.10 Å
Si ×4 at 0.0000 0.0000 0.6274; neighbours 4 Ir at 2.41 Å, 1 Si at 2.62 Å, 5 La at 3.18–3.84 Å
Ir ×4 at 0.0000 0.5000 0.7500; neighbours 4 Si at 2.41 Å, 4 Ir at 2.90 Å, 4 La at 3.29 Å
Volume 86.5 Å³ per formula unit, formation energy -1.030 eV/atom
Same arrangement of atoms: LaNi2Ge2, GdNi2As2, GdNi2Si2, EuFe2Si2

LaIrSi
Space group P2_13 (No. 198), 12 atoms in the conventional cell
Cell: a = 6.370 Å
La ×4 at 0.6310 0.3690 0.8690; neighbours 7 Ir at 3.13–3.80 Å, 7 Si at 3.20–3.63 Å, 6 La at 3.90 Å
Si ×4 at 0.1593 0.3407 0.6593; neighbours 3 Ir at 2.32 Å, 7 La at 3.20–3.63 Å
Ir ×4 at 0.5744 0.9256 0.0744; neighbours 3 Si at 2.32 Å, 7 La at 3.13–3.80 Å
Volume 64.6 Å³ per formula unit, formation energy -0.933 eV/atom
Same arrangement of atoms: NdIrSi, SrPtSi, SrPtGe, EuPtGe

La2Ir3Si3
Space group P4/mmm (No. 123), 8 atoms in the conventional cell
Cell: a = 3.072 Å, c = 14.582 Å
La ×2 at 0.5000 0.5000 0.7508; neighbours 8 La at 3.07–4.34 Å, 5 Ir at 3.13–3.66 Å, 5 Si at 3.16–3.63 Å
Si ×2 at 0.0000 0.0000 0.4067; neighbours 4 Ir at 2.56 Å, 4 La at 3.16 Å
Si ×1 at 0.5000 0.5000 0.0000; neighbours 8 Ir at 2.58 Å, 2 La at 3.63 Å
Ir ×2 at 0.0000 0.0000 0.0949; neighbours 4 Si at 2.58 Å, 5 Ir at 2.77–3.07 Å, 4 La at 3.13 Å
Ir ×1 at 0.5000 0.5000 0.5000; neighbours 8 Si at 2.56 Å, 4 Ir at 3.07 Å, 2 La at 3.66 Å
Volume 137.6 Å³ per formula unit, formation energy -0.372 eV/atom
Same arrangement of atoms: Sm2Ir3Si3, Sm2Ir3Ge3

La3Ir4Sn13
Space group Pm-3n (No. 223), 40 atoms in the conventional cell
Cell: a = 9.712 Å
La ×6 at 0.5000 0.0000 0.7500; neighbours 12 Sn at 3.41 Å, 4 Ir at 3.43 Å, 2 La at 4.86 Å
Sn ×2 at 0.5000 0.5000 0.5000; neighbours 12 Sn at 3.31 Å
Sn ×24 at 0.6519 0.1945 0.5000; neighbours 2 Ir at 2.66 Å, 4 Sn at 2.95–3.31 Å, 3 La at 3.41 Å
Ir ×8 at 0.7500 0.2500 0.7500; neighbours 6 Sn at 2.66 Å, 3 La at 3.43 Å
Volume 458.0 Å³ per formula unit, formation energy -0.626 eV/atom
Same arrangement of atoms: Pr3Co4Sn13, Th3Rh4Sn13, Pr3Rh4Sn13, Sm3Ru4Sn13

La5Ir4Sn10
Space group P4/mbm (No. 127), 38 atoms in the conventional cell
Cell: a = 14.042 Å, c = 4.667 Å
La ×2 at 0.5000 0.5000 0.0000; neighbours 12 Sn at 3.27–3.53 Å, 4 Ir at 3.47 Å, 2 La at 4.67 Å
La ×4 at 0.6775 0.1775 0.5000; neighbours 8 Sn at 3.16–3.33 Å, 4 Ir at 3.33 Å, 5 La at 4.16–4.67 Å
La ×4 at 0.8888 0.3888 0.5000; neighbours 10 Sn at 3.50–3.60 Å, 4 Ir at 3.65 Å, 6 La at 4.16–4.67 Å
Sn ×4 at 0.5702 0.0702 0.0000; neighbours 2 Ir at 2.66 Å, 1 Sn at 2.79 Å, 6 La at 3.16–3.50 Å
Sn ×8 at 0.6545 0.6986 0.0000; neighbours 2 Ir at 2.64–2.72 Å, 3 Sn at 2.92–3.25 Å, 5 La at 3.33–3.60 Å
Sn ×8 at 0.6631 0.5028 0.5000; neighbours 2 Ir at 2.63 Å, 4 Sn at 3.24 Å, 4 La at 3.27–3.55 Å
Ir ×8 at 0.7453 0.5273 0.0000; neighbours 5 Sn at 2.63–2.72 Å, 5 La at 3.33–3.65 Å
Volume 460.1 Å³ per formula unit, formation energy -0.802 eV/atom
Same arrangement of atoms: Sm5Rh4Sn10, Pr5Ir4Sn10, Ce5Rh4Sn10, Pr5Rh4Sn10

LaYIr2
Space group P4/mmm (No. 123), 4 atoms in the conventional cell
Cell: a = 5.027 Å, c = 3.356 Å
La ×1 at 0.0000 0.0000 0.5000; neighbours 8 Ir at 3.02 Å, 6 La at 3.36–5.03 Å, 12 Y at 3.55–4.89 Å
Y ×1 at 0.5000 0.5000 0.5000; neighbours 8 Ir at 3.02 Å, 2 Y at 3.36 Å, 12 La at 3.55–4.89 Å
Ir ×2 at 0.5000 0.0000 0.0000; neighbours 4 Y at 3.02 Å, 4 La at 3.02 Å, 2 Ir at 3.36 Å
Volume 84.8 Å³ per formula unit, formation energy -0.552 eV/atom